Crystal structures (computed, from a machine-learned potential, ±0.05 eV/atom)

CsH8B5O12
Space group P2_1/c (No. 14), 104 atoms in the conventional cell
Cell: a = 11.496 Å, b = 7.094 Å, c = 13.744 Å, β = 94.85 °
Cs ×4; neighbours 12 O at 3.07–4.00 Å
B ×4; neighbours 3 O at 1.36–1.38 Å
B ×4; neighbours 3 O at 1.35–1.38 Å
B ×4; neighbours 3 O at 1.35–1.38 Å
B ×4; neighbours 3 O at 1.35–1.38 Å
B ×4; neighbours 4 O at 1.47 Å
H ×4; neighbours 1 O at 0.97 Å
H ×4; neighbours 1 O at 0.97 Å
H ×4; neighbours 1 O at 0.97 Å
H ×4; neighbours 1 O at 0.97 Å
H ×4; neighbours 1 O at 0.99 Å
H ×4; neighbours 1 O at 0.97 Å
H ×4; neighbours 1 O at 0.99 Å
H ×4; neighbours 1 O at 0.97 Å
O ×4; neighbours 2 H at 0.97 Å, 2 Cs at 3.29–3.88 Å
O ×4; neighbours 2 H at 0.97 Å, 2 Cs at 3.13–4.00 Å
O ×4; neighbours 1 H at 0.99 Å, 1 B at 1.37 Å, 1 Cs at 3.72 Å
O ×4; neighbours 1 H at 0.97 Å, 1 B at 1.36 Å, 1 Cs at 3.07 Å
O ×4; neighbours 1 H at 0.99 Å, 1 B at 1.37 Å, 1 Cs at 3.48 Å
O ×4; neighbours 1 H at 0.97 Å, 1 B at 1.36 Å, 1 Cs at 3.08 Å
O ×4; neighbours 2 B at 1.38 Å, 1 Cs at 3.18 Å
O ×4; neighbours 2 B at 1.38 Å, 1 Cs at 3.21 Å
O ×4; neighbours 2 B at 1.36–1.47 Å, 1 Cs at 3.59 Å
O ×4; neighbours 2 B at 1.35–1.47 Å
O ×4; neighbours 2 B at 1.35–1.47 Å, 1 Cs at 3.45 Å
O ×4; neighbours 2 B at 1.35–1.47 Å
Volume 279.2 Å³ per formula unit, formation energy -1.996 eV/atom

CuMn3Cr8S16
Space group R3m (No. 160), 84 atoms in the conventional cell
Cell: a = 7.084 Å, c = 34.684 Å
Mn ×3; neighbours 4 S at 2.38 Å
Mn ×3; neighbours 4 S at 2.36 Å
Mn ×3; neighbours 4 S at 2.38 Å
Cr ×3; neighbours 6 S at 2.39–2.42 Å
Cr ×3; neighbours 6 S at 2.39 Å
Cr ×9; neighbours 6 S at 2.39–2.42 Å
Cr ×9; neighbours 6 S at 2.39–2.42 Å
Cu ×3; neighbours 4 S at 2.29 Å
S ×3; neighbours 1 Cu at 2.29 Å, 3 Cr at 2.40 Å
S ×3; neighbours 1 Mn at 2.38 Å, 3 Cr at 2.39 Å
S ×9; neighbours 1 Cu at 2.30 Å, 3 Cr at 2.39 Å
S ×9; neighbours 1 Mn at 2.38 Å, 3 Cr at 2.40 Å
S ×3; neighbours 1 Mn at 2.36 Å, 3 Cr at 2.39 Å
S ×3; neighbours 1 Mn at 2.38 Å, 3 Cr at 2.42 Å
S ×9; neighbours 1 Mn at 2.37 Å, 3 Cr at 2.39–2.42 Å
S ×9; neighbours 1 Mn at 2.38 Å, 3 Cr at 2.39–2.42 Å
Volume 502.4 Å³ per formula unit, formation energy -0.958 eV/atom
Same arrangement of atoms: Zn3CdAl8S16, CuCr8Fe3S16, NiCr8Fe3S16, Mg3Cr8FeO16

BaH2C4N2S4O9F12
Space group P2_1/c (No. 14), 136 atoms in the conventional cell
Cell: a = 8.612 Å, b = 21.885 Å, c = 12.877 Å, β = 131.71 °
Ba ×4; neighbours 9 O at 2.72–2.84 Å
H ×4; neighbours 1 O at 0.96 Å
H ×4; neighbours 1 O at 0.96 Å
C ×4; neighbours 3 F at 1.32 Å, 1 S at 1.84 Å
C ×4; neighbours 3 F at 1.32 Å, 1 S at 1.84 Å
C ×4; neighbours 3 F at 1.32 Å, 1 S at 1.84 Å
C ×4; neighbours 3 F at 1.32 Å, 1 S at 1.84 Å
S ×4; neighbours 2 O at 1.44 Å, 1 N at 1.57 Å, 1 C at 1.84 Å
S ×4; neighbours 2 O at 1.43 Å, 1 N at 1.56 Å, 1 C at 1.84 Å
S ×4; neighbours 2 O at 1.44 Å, 1 N at 1.57 Å, 1 C at 1.84 Å
S ×4; neighbours 2 O at 1.43 Å, 1 N at 1.56 Å, 1 C at 1.84 Å
N ×4; neighbours 2 S at 1.56 Å
N ×4; neighbours 2 S at 1.56 Å
O ×4; neighbours 2 H at 0.96 Å, 1 Ba at 2.72 Å
O ×4; neighbours 1 S at 1.44 Å, 1 Ba at 2.80 Å
O ×4; neighbours 1 S at 1.44 Å, 1 Ba at 2.77 Å
O ×4; neighbours 1 S at 1.44 Å, 1 Ba at 2.80 Å
O ×4; neighbours 1 S at 1.44 Å, 1 Ba at 2.84 Å
O ×4; neighbours 1 S at 1.44 Å, 1 Ba at 2.83 Å
O ×4; neighbours 1 S at 1.43 Å, 1 Ba at 2.75 Å
O ×4; neighbours 1 S at 1.43 Å, 1 Ba at 2.72 Å
O ×4; neighbours 1 S at 1.44 Å, 1 Ba at 2.82 Å
F ×4; neighbours 1 C at 1.32 Å
F ×4; neighbours 1 C at 1.32 Å
F ×4; neighbours 1 C at 1.32 Å
F ×4; neighbours 1 C at 1.32 Å
F ×4; neighbours 1 C at 1.32 Å
F ×4; neighbours 1 C at 1.32 Å
F ×4; neighbours 1 C at 1.32 Å
F ×4; neighbours 1 C at 1.33 Å
F ×4; neighbours 1 C at 1.32 Å
F ×4; neighbours 1 C at 1.32 Å
F ×4; neighbours 1 C at 1.32 Å
F ×4; neighbours 1 C at 1.32 Å
Volume 453.0 Å³ per formula unit, formation energy -1.452 eV/atom